Relaxed crystal structures (computed, ±5 kJ/mol per atom)

MgCo6O2F10
Space group P1 (No. 1), 19 atoms in the conventional cell
Cell: a = 5.122 Å, b = 5.439 Å, c = 10.247 Å, α = 75.63 °, β = 83.11 °, γ = 75.99 °
Mg ×1 at 0.9889 0.4818 0.6698; neighbours 6 F at 1.96–2.03 Å
Co ×1 at 0.9705 0.1606 0.0280; neighbours 1 O at 1.88 Å, 4 F at 1.99–2.19 Å
Co ×1 at 0.0420 0.8554 0.3257; neighbours 1 O at 1.90 Å, 4 F at 1.95–2.17 Å
Co ×1 at 0.9830 0.9862 0.6684; neighbours 6 F at 1.99–2.08 Å
Co ×1 at 0.5775 0.6564 0.1468; neighbours 2 O at 1.87–1.89 Å, 2 F at 1.96–2.19 Å
Co ×1 at 0.4716 0.6604 0.8802; neighbours 1 O at 1.83 Å, 3 F at 1.95–2.00 Å
Co ×1 at 0.5024 0.3208 0.4425; neighbours 1 O at 1.85 Å, 3 F at 1.91–2.02 Å
O ×1 at 0.3599 0.5980 0.3067; neighbours 3 Co at 1.85–1.90 Å
O ×1 at 0.6839 0.4544 0.0155; neighbours 3 Co at 1.83–1.89 Å
F ×1 at 0.8635 0.8377 0.1477; neighbours 3 Co at 1.96–2.17 Å
F ×1 at 0.6951 0.7647 0.7130; neighbours 1 Mg at 1.97 Å, 2 Co at 1.98–2.06 Å
F ×1 at 0.1008 0.7662 0.5338; neighbours 1 Mg at 1.96 Å, 2 Co at 1.99–2.11 Å
F ×1 at 0.3324 0.9283 0.9890; neighbours 3 Co at 2.00–2.19 Å
F ×1 at 0.1758 0.6317 0.7852; neighbours 2 Co at 1.95–2.08 Å, 1 Mg at 2.03 Å
F ×1 at 0.7749 0.3368 0.5662; neighbours 1 Mg at 2.02 Å, 2 Co at 2.02–2.04 Å
F ×1 at 0.6745 0.0020 0.3910; neighbours 2 Co at 1.91–1.97 Å
F ×1 at 0.0955 0.1782 0.2012; neighbours 2 Co at 1.95–1.99 Å
F ×1 at 0.9242 0.1839 0.8151; neighbours 1 Mg at 1.97 Å, 2 Co at 2.01–2.19 Å
F ×1 at 0.2698 0.2104 0.6098; neighbours 1 Mg at 1.96 Å, 2 Co at 2.02–2.07 Å
Volume 267.8 Å³ per formula unit, formation energy -3891 kJ/mol

RbCo2As2
Space group I4/mmm (No. 139), 10 atoms in the conventional cell
Cell: a = 3.806 Å, c = 13.992 Å
Rb ×2 at 0.5000 0.5000 0.5000; neighbours 8 As at 3.46 Å, 8 Rb at 3.81–5.38 Å, 8 Co at 3.98 Å
Co ×4 at 0.0000 0.5000 0.2500; neighbours 4 As at 2.32 Å, 4 Co at 2.69 Å, 4 Rb at 3.98 Å
As ×4 at 0.0000 0.0000 0.3447; neighbours 4 Co at 2.32 Å, 4 Rb at 3.46 Å
Volume 101.3 Å³ per formula unit, formation energy -204 kJ/mol

Na3SnBSiO7
Space group P2_1/m (No. 11), 26 atoms in the conventional cell
Cell: a = 5.270 Å, b = 6.644 Å, c = 8.950 Å, β = 91.87 °
Na ×2 at 0.2685 0.7500 0.9188; neighbours 6 O at 2.30–2.92 Å
Na ×4 at 0.7541 0.9929 0.7507; neighbours 7 O at 2.21–2.95 Å
Si ×2 at 0.2183 0.7500 0.5750; neighbours 4 O at 1.62–1.64 Å
Sn ×2 at 0.2836 0.2500 0.6604; neighbours 6 O at 2.01–2.10 Å
B ×2 at 0.2193 0.2500 0.9387; neighbours 3 O at 1.33–1.41 Å
O ×2 at 0.8227 0.7500 0.9156; neighbours 1 B at 1.33 Å, 4 Na at 2.21–2.92 Å
O ×2 at 0.4588 0.2500 0.8749; neighbours 1 B at 1.40 Å, 1 Sn at 2.10 Å, 3 Na at 2.30–2.59 Å
O ×2 at 0.0238 0.2500 0.8267; neighbours 1 B at 1.41 Å, 1 Sn at 2.05 Å, 3 Na at 2.31–2.79 Å
O ×4 at 0.2933 0.9428 0.6784; neighbours 1 Si at 1.62 Å, 1 Sn at 2.05 Å, 3 Na at 2.51–2.95 Å
O ×2 at 0.9110 0.7500 0.5372; neighbours 1 Si at 1.64 Å, 1 Sn at 2.02 Å, 2 Na at 2.65 Å
O ×2 at 0.6367 0.2500 0.5812; neighbours 1 Si at 1.62 Å, 1 Sn at 2.01 Å, 2 Na at 2.35 Å
Volume 156.6 Å³ per formula unit, formation energy -3114 kJ/mol

Na2Fe3P3O12
Space group P2_1/c (No. 14), 80 atoms in the conventional cell
Cell: a = 11.916 Å, b = 4.915 Å, c = 15.777 Å, β = 99.90 °
Na ×4 at 0.3541 0.0107 0.8415; neighbours 6 O at 2.28–2.43 Å
Na ×4 at 0.1633 0.0111 0.6588; neighbours 6 O at 2.23–2.37 Å
Fe ×4 at 0.5609 0.0132 0.3443; neighbours 6 O at 2.05–2.40 Å
Fe ×4 at 0.8967 0.0265 0.6779; neighbours 6 O at 2.06–2.36 Å
Fe ×4 at 0.7750 1.0000 0.9903; neighbours 6 O at 1.95–2.16 Å
P ×4 at 0.6821 0.5517 0.2850; neighbours 4 O at 1.52–1.56 Å
P ×4 at 0.6562 0.4399 0.0438; neighbours 4 O at 1.51–1.57 Å
P ×4 at 0.0113 0.5680 0.6146; neighbours 4 O at 1.51–1.56 Å
O ×4 at 0.6770 0.2430 0.2843; neighbours 1 P at 1.52 Å, 1 Fe at 2.13 Å, 2 Na at 2.32 Å
O ×4 at 0.6719 0.7461 0.0401; neighbours 1 P at 1.52 Å, 1 Fe at 2.00 Å, 1 Na at 2.28 Å
O ×4 at 0.0072 0.2626 0.6223; neighbours 1 P at 1.51 Å, 1 Fe at 2.06 Å, 1 Na at 2.23 Å
O ×4 at 0.4408 0.8640 0.4103; neighbours 1 P at 1.51 Å, 1 Fe at 2.05 Å, 1 Na at 2.29 Å
O ×4 at 0.8919 0.1573 0.9328; neighbours 1 P at 1.54 Å, 1 Fe at 1.95 Å, 1 Na at 2.28 Å
O ×4 at 0.7713 0.8402 0.7345; neighbours 1 P at 1.53 Å, 1 Fe at 2.08 Å, 2 Na at 2.37–2.38 Å
O ×4 at 0.7070 0.6760 0.3772; neighbours 1 P at 1.56 Å, 2 Fe at 2.02–2.40 Å, 1 Na at 2.32 Å
O ×4 at 0.4344 0.3145 0.7525; neighbours 1 P at 1.56 Å, 2 Fe at 2.08–2.23 Å, 1 Na at 2.36 Å
O ×4 at 0.0325 0.7129 0.7038; neighbours 1 P at 1.56 Å, 2 Fe at 2.12–2.22 Å, 1 Na at 2.34 Å
O ×4 at 0.7662 0.2863 0.0889; neighbours 1 P at 1.57 Å, 2 Fe at 2.11 Å, 1 Na at 2.43 Å
O ×4 at 0.3545 0.6958 0.0462; neighbours 1 P at 1.55 Å, 2 Fe at 2.05–2.16 Å
O ×4 at 0.1037 0.3077 0.4295; neighbours 1 P at 1.55 Å, 2 Fe at 1.99–2.36 Å
Volume 227.5 Å³ per formula unit, formation energy -4425 kJ/mol

K2AuPS4
Space group P2_1/m (No. 11), 16 atoms in the conventional cell
Cell: a = 6.454 Å, b = 6.682 Å, c = 9.366 Å, β = 92.32 °
K ×2 at 0.5374 0.2500 0.1659; neighbours 8 S at 3.19–3.99 Å
K ×2 at 0.2032 0.2500 0.5360; neighbours 9 S at 3.15–3.43 Å
P ×2 at 0.2690 0.7500 0.2813; neighbours 4 S at 2.01–2.07 Å
Au ×2 at 0.0000 0.0000 0.0000; neighbours 2 S at 2.29 Å
S ×2 at 0.6947 0.2500 0.5041; neighbours 1 P at 2.01 Å, 5 K at 3.20–3.43 Å
S ×2 at 0.4679 0.2500 0.8265; neighbours 1 P at 2.01 Å, 4 K at 3.15–3.34 Å
S ×4 at 0.9051 0.5051 0.7613; neighbours 1 P at 2.07 Å, 1 Au at 2.29 Å, 4 K at 3.28–3.99 Å
Volume 201.8 Å³ per formula unit, formation energy -671 kJ/mol

BeMnCo2
Space group P4/mmm (No. 123), 4 atoms in the conventional cell
Cell: a = 3.820 Å, c = 2.818 Å
Mn ×1 at 0.0000 0.0000 0.5000; neighbours 8 Co at 2.37 Å, 4 Be at 2.70 Å, 2 Mn at 2.82 Å
Be ×1 at 0.5000 0.5000 0.5000; neighbours 8 Co at 2.37 Å, 4 Mn at 2.70 Å
Co ×2 at 0.0000 0.5000 0.0000; neighbours 4 Be at 2.37 Å, 4 Mn at 2.37 Å, 6 Co at 2.70–2.82 Å
Volume 41.1 Å³ per formula unit, formation energy -32 kJ/mol
Same arrangement of atoms: Pd2ZnIn